# Relaxed crystal structures (calculated, from a machine-learned potential, ±3 kJ/mol per atom)

CuPrO3
Space group Pm-3m (No. 221), 5 atoms in the conventional cell
Cell: a = 3.792 Å
Pr ×1 at 0.0000 0.0000 0.0000; neighbours 12 O at 2.68 Å
Cu ×1 at 0.5000 0.5000 0.5000; neighbours 6 O at 1.90 Å
O ×3 at 0.5000 0.5000 0.0000; neighbours 2 Cu at 1.90 Å, 4 Pr at 2.68 Å
Volume 54.5 Å³ per formula unit, formation energy -1046 kJ/mol
Same arrangement of atoms: KWO3, KAgF3, SrCoO3, RbGdO3

---

Sr6Cu6Pr3O17
Space group Cm (No. 8), 64 atoms in the conventional cell
Cell: a = 20.357 Å, b = 11.433 Å, c = 3.742 Å, β = 100.40 °
Sr ×4 at 0.3215 0.8252 0.8165; neighbours 8 O at 2.45–2.84 Å
Sr ×4 at 0.1782 0.6806 0.1722; neighbours 8 O at 2.44–2.91 Å
Sr ×2 at 0.3020 0.5000 0.8092; neighbours 7 O at 2.50–2.61 Å
Sr ×2 at 0.1971 0.0000 0.1959; neighbours 7 O at 2.42–2.63 Å
Pr ×2 at 0.4991 0.5000 0.0001; neighbours 8 O at 2.41–2.48 Å
Pr ×4 at 0.4992 0.7960 0.0142; neighbours 9 O at 2.41–2.68 Å
Cu ×4 at 0.3971 0.3516 0.4027; neighbours 5 O at 1.88–2.22 Å
Cu ×4 at 0.1016 0.1468 0.6017; neighbours 5 O at 1.88–2.25 Å
Cu ×2 at 0.4158 0.0000 0.3772; neighbours 4 O at 1.88–2.10 Å
Cu ×2 at 0.0854 0.5000 0.5340; neighbours 4 O at 1.83–1.90 Å
O ×4 at 0.0004 0.8667 0.5017; neighbours 2 Cu at 2.03–2.08 Å, 4 Pr at 2.41–2.68 Å
O ×4 at 0.4057 0.6385 0.9116; neighbours 2 Cu at 1.88 Å, 2 Pr at 2.45–2.60 Å, 2 Sr at 2.61–2.72 Å
O ×4 at 0.0932 0.8595 0.0932; neighbours 2 Cu at 1.88 Å, 2 Pr at 2.48–2.59 Å, 2 Sr at 2.63–2.66 Å
O ×4 at 0.0811 0.6594 0.5770; neighbours 2 Cu at 1.83–2.25 Å, 2 Pr at 2.49–2.59 Å, 2 Sr at 2.71 Å
O ×4 at 0.4232 0.8373 0.4438; neighbours 2 Cu at 1.88–2.22 Å, 2 Pr at 2.45–2.47 Å, 2 Sr at 2.70–2.84 Å
O ×2 at 0.3181 0.0000 0.3127; neighbours 1 Cu at 1.96 Å, 5 Sr at 2.42–2.74 Å
O ×2 at 0.1774 0.5000 0.7207; neighbours 1 Cu at 1.88 Å, 5 Sr at 2.50–2.91 Å
O ×4 at 0.2992 0.3420 0.3053; neighbours 1 Cu at 1.96 Å, 5 Sr at 2.44–2.74 Å
O ×4 at 0.1993 0.1581 0.6987; neighbours 1 Cu at 1.96 Å, 5 Sr at 2.45–2.68 Å
O ×2 at 0.0059 0.5000 0.1781; neighbours 2 Cu at 1.90–2.10 Å, 2 Pr at 2.41 Å
Volume 428.3 Å³ per formula unit, formation energy -7358 kJ/mol

---

Tl2Sr2Cu3Pr2O10
Space group I4/mmm (No. 139), 38 atoms in the conventional cell
Cell: a = 3.885 Å, c = 34.817 Å
Sr ×4 at 0.0000 0.0000 0.3538; neighbours 9 O at 2.57–2.78 Å
Pr ×4 at 0.0000 0.0000 0.4514; neighbours 8 O at 2.42–2.58 Å
Tl ×4 at 0.0000 0.0000 0.2188; neighbours 6 O at 2.08–2.75 Å
Cu ×4 at 0.0000 0.0000 0.0935; neighbours 5 O at 1.95–2.28 Å
Cu ×2 at 0.5000 0.5000 0.5000; neighbours 4 O at 1.94 Å
O ×8 at 0.0000 0.5000 0.0898; neighbours 2 Cu at 1.95 Å, 2 Pr at 2.42 Å, 2 Sr at 2.76 Å
O ×4 at 0.5000 0.0000 0.5000; neighbours 2 Cu at 1.94 Å, 4 Pr at 2.58 Å
O ×4 at 0.0000 0.0000 0.2800; neighbours 5 Tl at 2.13–2.75 Å, 1 Sr at 2.57 Å
O ×4 at 0.0000 0.0000 0.1591; neighbours 1 Tl at 2.08 Å, 1 Cu at 2.28 Å, 4 Sr at 2.78 Å
Volume 262.7 Å³ per formula unit, formation energy -3649 kJ/mol
Same arrangement of atoms: Tl2Sr2Cu3La2O10

---

CuPtO2
Space group Pmna (No. 53), 8 atoms in the conventional cell
Cell: a = 5.216 Å, b = 4.215 Å, c = 4.237 Å
Cu ×2 at 0.5000 0.0000 0.0000; neighbours 4 O at 1.95 Å
Pt ×2 at 0.0000 0.5000 0.0000; neighbours 4 O at 2.01 Å
O ×4 at 0.7500 0.2367 0.2500; neighbours 2 Cu at 1.95 Å, 2 Pt at 2.01 Å
Volume 46.6 Å³ per formula unit, formation energy -253 kJ/mol

---

CuPtO2
Space group Pmmm (No. 47), 4 atoms in the conventional cell
Cell: a = 2.930 Å, b = 3.079 Å, c = 5.208 Å
Cu ×1 at 0.5000 0.5000 0.5000; neighbours 4 O at 1.95 Å
Pt ×1 at 0.0000 0.0000 0.0000; neighbours 4 O at 2.03 Å
O ×2 at 0.0000 0.5000 0.7461; neighbours 2 Cu at 1.95 Å, 2 Pt at 2.03 Å
Volume 47.0 Å³ per formula unit, formation energy -225 kJ/mol

---

RbCuO3
Space group Pm-3m (No. 221), 5 atoms in the conventional cell
Cell: a = 3.986 Å
Rb ×1 at 0.5000 0.5000 0.5000; neighbours 12 O at 2.82 Å
Cu ×1 at 0.0000 0.0000 0.0000; neighbours 6 O at 1.99 Å
O ×3 at 0.0000 0.0000 0.5000; neighbours 2 Cu at 1.99 Å, 4 Rb at 2.82 Å
Volume 63.3 Å³ per formula unit, formation energy -138 kJ/mol
Same arrangement of atoms: LaOsN3, NaMgO3, RbCdO3, CsBiO3

---

Rb3Cu5O4
Space group P2_1/c (No. 14), 48 atoms in the conventional cell
Cell: a = 9.781 Å, b = 7.437 Å, c = 14.297 Å, β = 106.77 °
Rb ×4 at 0.0984 0.3376 0.5918; neighbours 4 O at 2.79–2.91 Å
Rb ×4 at 0.2715 0.7217 0.0806; neighbours 4 O at 2.74–2.92 Å
Rb ×4 at 0.3249 0.4156 0.3946; neighbours 5 O at 2.83–3.74 Å
Cu ×4 at 0.0635 0.0836 0.3816; neighbours 2 O at 1.81–1.85 Å
Cu ×4 at 0.5459 0.6965 0.8831; neighbours 2 O at 1.82–1.85 Å
Cu ×4 at 0.3026 0.5540 0.8687; neighbours 2 O at 1.83 Å
Cu ×4 at 0.0630 0.6694 0.7433; neighbours 2 O at 1.82–1.85 Å
Cu ×4 at 0.4337 0.4497 0.7332; neighbours 2 O at 1.82 Å
O ×4 at 0.0033 0.3117 0.3888; neighbours 2 Cu at 1.81 Å, 4 Rb at 2.79–3.22 Å
O ×4 at 0.4758 0.0354 0.3664; neighbours 3 Cu at 1.83–1.85 Å, 2 Rb at 2.74–3.27 Å
O ×4 at 0.8678 0.1465 0.6224; neighbours 3 Cu at 1.84 Å, 3 Rb at 2.80–3.74 Å
O ×4 at 0.3911 0.4278 0.6007; neighbours 2 Cu at 1.82 Å, 4 Rb at 2.83–3.00 Å
Volume 248.9 Å³ per formula unit, formation energy -1192 kJ/mol

---

RbCuO
Space group P4/mmm (No. 123), 3 atoms in the conventional cell
Cell: a = 4.173 Å, c = 3.590 Å
Rb ×1 at 0.5000 0.5000 0.0000; neighbours 4 O at 2.95 Å
Cu ×1 at 0.0000 0.0000 0.5000; neighbours 2 O at 1.79 Å
O ×1 at 0.0000 0.0000 0.0000; neighbours 2 Cu at 1.79 Å, 4 Rb at 2.95 Å
Volume 62.5 Å³ per formula unit, formation energy -304 kJ/mol
Same arrangement of atoms: KCuO

* * *

# Relaxed crystal structure (±0.03 eV per atom)

Rb2Cu2Si8O19
Space group P2_1/m (No. 11), 62 atoms in the conventional cell
Cell: a = 9.774 Å, b = 8.363 Å, c = 11.440 Å, β = 95.65 °
Rb ×2 at 0.0316 0.7500 0.0621; neighbours 9 O at 2.97–3.62 Å
Rb ×2 at 0.6002 0.2500 0.4735; neighbours 10 O at 2.97–3.31 Å
Cu ×4 at 0.6511 0.4917 0.9809; neighbours 4 O at 1.89–1.96 Å
Si ×4 at 0.3123 0.4381 0.2770; neighbours 4 O at 1.57–1.66 Å
Si ×4 at 0.9290 0.4349 0.6101; neighbours 4 O at 1.59–1.61 Å
Si ×4 at 0.4194 0.0658 0.7586; neighbours 4 O at 1.61–1.63 Å
Si ×4 at 0.8476 0.4308 0.2157; neighbours 4 O at 1.58–1.64 Å
O ×2 at 0.6484 0.7500 0.7178; neighbours 2 Si at 1.62 Å, 1 Rb at 3.11 Å
O ×2 at 0.9024 0.2500 0.2434; neighbours 2 Si at 1.62 Å, 1 Rb at 3.62 Å
O ×2 at 0.8869 0.2500 0.5882; neighbours 2 Si at 1.61 Å, 1 Rb at 2.97 Å
O ×4 at 0.4590 0.9743 0.3250; neighbours 2 Si at 1.63–1.66 Å, 2 Rb at 3.07–3.11 Å
O ×4 at 0.2511 0.9953 0.1541; neighbours 1 Si at 1.57 Å, 1 Cu at 1.89 Å, 1 Rb at 3.08 Å
O ×4 at 0.2880 0.5441 0.7120; neighbours 2 Si at 1.63–1.64 Å, 1 Rb at 3.02 Å
O ×4 at 0.7870 0.5294 0.6191; neighbours 2 Si at 1.61–1.63 Å, 1 Rb at 3.31 Å
O ×2 at 0.0000 0.5000 0.5000; neighbours 2 Si at 1.59 Å
O ×2 at 0.3748 0.2500 0.7372; neighbours 2 Si at 1.61 Å
O ×4 at 0.1834 0.9715 0.9190; neighbours 1 Si at 1.58 Å, 1 Cu at 1.90 Å, 2 Rb at 2.97–3.16 Å
O ×4 at 0.4687 0.0256 0.8935; neighbours 1 Si at 1.61 Å, 2 Cu at 1.96 Å
O ×4 at 0.0319 0.0503 0.7274; neighbours 2 Si at 1.60–1.63 Å, 1 Rb at 3.04 Å
Volume 465.3 Å³ per formula unit, formation energy -86.87 eV per formula unit